# Relaxed crystal structures (calculated, ±0.05 eV per atom)

### CuAu
Space group Imma (No. 74), 40 atoms in the conventional cell
Cell: a = 3.604 Å, b = 3.959 Å, c = 39.839 Å
Cu ×4 at 0.5000 0.2500 0.2263
Cu ×4 at 0.5000 0.2500 0.1247
Cu ×4 at 0.5000 0.7500 0.1749
Cu ×4 at 0.0000 0.7500 0.4251
Cu ×4 at 0.5000 0.2500 0.0249
Au ×4 at 0.5000 0.7500 0.2762
Au ×4 at 0.0000 0.2500 0.1745
Au ×4 at 0.5000 0.7500 0.3753
Au ×4 at 0.5000 0.7500 0.4751
Au ×4 at 0.0000 0.2500 0.0748
Volume 28.4 Å³ per formula unit, formation energy -0.19 eV per formula unit

### LaAlO3
Space group P-1 (No. 2), 30 atoms in the conventional cell
Cell: a = 7.274 Å, b = 7.819 Å, c = 8.248 Å, α = 76.13 °, β = 82.80 °, γ = 88.90 °
La ×2 at 0.0314 0.7552 0.9832
La ×2 at 0.7139 0.5831 0.7087
La ×2 at 0.7517 0.0925 0.6746
Al ×2 at 0.4423 0.2568 0.9055
Al ×2 at 0.2235 0.5948 0.6875
Al ×2 at 0.2417 0.0446 0.6833
O ×2 at 0.7112 0.7935 0.9073
O ×2 at 0.6855 0.2686 0.8962
O ×2 at 0.0093 0.5296 0.8134
O ×2 at 0.3961 0.4737 0.7928
O ×2 at 0.2451 0.8162 0.6983
O ×2 at 0.4251 0.1160 0.7682
O ×2 at 0.0317 0.0688 0.8093
O ×2 at 0.7695 0.8614 0.5284
O ×2 at 0.7681 0.3972 0.5244
Volume 75.3 Å³ per formula unit, formation energy -18.08 eV per formula unit

### Ca2SiO4
Space group P2_1/c (No. 14), 56 atoms in the conventional cell
Cell: a = 8.295 Å, b = 9.642 Å, c = 9.921 Å, β = 96.77 °
Ca ×4 at 0.8776 0.0506 0.7093
Ca ×4 at 0.6766 0.0759 0.4052
Ca ×4 at 0.1709 0.9216 0.9274
Ca ×4 at 0.6019 0.7169 0.4340
Si ×4 at 0.4528 0.9310 0.1936
Si ×4 at 0.0200 0.2960 0.9301
O ×4 at 0.5504 0.4102 0.1421
O ×4 at 0.1904 0.3733 0.9846
O ×4 at 0.8841 0.3063 0.0365
O ×4 at 0.9590 0.6312 0.5978
O ×4 at 0.5981 0.4614 0.6703
O ×4 at 0.5324 0.2834 0.3809
O ×4 at 0.0647 0.6222 0.2045
O ×4 at 0.7137 0.5112 0.3671
Volume 98.5 Å³ per formula unit, formation energy -24.00 eV per formula unit

### LiC4OF9
Space group P2_1/c (No. 14), 240 atoms in the conventional cell
Cell: a = 16.309 Å, b = 10.933 Å, c = 16.547 Å, β = 104.48 °
Li ×4 at 0.8271 0.3365 0.1313
Li ×4 at 0.7865 0.5555 0.1859
Li ×4 at 0.7283 0.3455 0.2367
Li ×4 at 0.6680 0.4209 0.0802
C ×4 at 0.7737 0.6869 0.0233
C ×4 at 0.8762 0.5275 0.9940
C ×4 at 0.7184 0.5033 0.9323
C ×4 at 0.9142 0.4123 0.2989
C ×4 at 0.9869 0.3947 0.2542
C ×4 at 0.9250 0.5387 0.3436
C ×4 at 0.6009 0.1459 0.0538
C ×4 at 0.7517 0.1146 0.0434
C ×4 at 0.7118 0.0648 0.1784
C ×4 at 0.5641 0.4397 0.2474
C ×4 at 0.6551 0.6272 0.2947
C ×4 at 0.5517 0.6238 0.1517
C ×4 at 0.7870 0.5481 0.0095
C ×4 at 0.9188 0.3094 0.3646
C ×4 at 0.6956 0.1533 0.1027
C ×4 at 0.6138 0.5457 0.2185
O ×4 at 0.7795 0.4845 0.0772
O ×4 at 0.8390 0.4082 0.2418
O ×4 at 0.7154 0.2688 0.1297
O ×4 at 0.6747 0.4975 0.1858
F ×4 at 0.6916 0.7132 0.0098
F ×4 at 0.8070 0.7591 0.9758
F ×4 at 0.8094 0.7148 0.1036
F ×4 at 0.8979 0.4100 0.0067
F ×4 at 0.9339 0.5929 0.0477
F ×4 at 0.8800 0.5569 0.9170
F ×4 at 0.6450 0.4872 0.9550
F ×4 at 0.7394 0.3949 0.9074
F ×4 at 0.7034 0.5795 0.8683
F ×4 at 0.0008 0.4975 0.2169
F ×4 at 0.0592 0.3575 0.3040
F ×4 at 0.9624 0.3105 0.1933
F ×4 at 0.0048 0.5667 0.3797
F ×4 at 0.8940 0.6263 0.2867
F ×4 at 0.8807 0.5441 0.4008
F ×4 at 0.8449 0.3026 0.3853
F ×4 at 0.9794 0.3274 0.4339
F ×4 at 0.9315 0.2017 0.3324
F ×4 at 0.5840 0.0492 0.0040
F ×4 at 0.5505 0.1435 0.1056
F ×4 at 0.5808 0.2466 0.0066
F ×4 at 0.8297 0.1633 0.0719
F ×4 at 0.7209 0.1593 0.9672
F ×4 at 0.7609 0.9949 0.0377
F ×4 at 0.6826 0.1156 0.2391
F ×4 at 0.6751 0.9565 0.1606
F ×4 at 0.7948 0.0474 0.2089
F ×4 at 0.5202 0.4725 0.3010
F ×4 at 0.5123 0.3865 0.1822
F ×4 at 0.6202 0.3530 0.2849
F ×4 at 0.6915 0.5576 0.3599
F ×4 at 0.6006 0.7015 0.3174
F ×4 at 0.7162 0.6953 0.2765
F ×4 at 0.5349 0.5653 0.0783
F ×4 at 0.5862 0.7307 0.1411
F ×4 at 0.4785 0.6450 0.1711
Volume 178.5 Å³ per formula unit, formation energy -25.80 eV per formula unit

### Dy2Rh12As7
Space group P-3 (No. 147), 21 atoms in the conventional cell
Cell: a = 9.836 Å, c = 3.859 Å
Dy ×2 at 0.3333 0.6667 0.7520
As ×1 at 0.0000 0.0000 0.5000
As ×6 at 0.8813 0.5935 0.7494
Rh ×6 at 0.6187 0.5532 0.7499
Rh ×6 at 0.1138 0.8517 0.7548
Volume 323.3 Å³ per formula unit, formation energy -16.06 eV per formula unit
Same arrangement of atoms: Dy2Rh12P7, Y2Rh12As7, Sr2Rh12P7, Eu2Pd12As7

### Sb5Te3O18
Space group C2 (No. 5), 104 atoms in the conventional cell
Cell: a = 14.542 Å, b = 9.489 Å, c = 11.909 Å, β = 96.88 °
Sb ×4 at 0.3182 0.1669 0.5388
Sb ×4 at 0.8006 0.9172 0.0450
Sb ×4 at 0.6398 0.0055 0.2156
Sb ×4 at 0.1620 0.1041 0.6997
Sb ×2 at 0.5000 0.4233 0.5000
Sb ×2 at 0.5000 0.2079 0.0000
Te ×4 at 0.3822 0.8105 0.5456
Te ×4 at 0.4727 0.2821 0.2514
Te ×4 at 0.3990 0.7837 0.0747
O ×4 at 0.7774 0.2112 0.5900
O ×4 at 0.4014 0.1621 0.6843
O ×4 at 0.4676 0.0529 0.8902
O ×4 at 0.5353 0.3404 0.1290
O ×4 at 0.4203 0.7243 0.2298
O ×4 at 0.4643 0.4179 0.6535
O ×4 at 0.6254 0.2341 0.9529
O ×4 at 0.6858 0.8613 0.1170
O ×4 at 0.3648 0.9952 0.4784
O ×4 at 0.2825 0.7624 0.3848
O ×4 at 0.1267 0.9321 0.7830
O ×4 at 0.2628 0.0015 0.6377
O ×4 at 0.5791 0.8687 0.3006
O ×4 at 0.1325 0.1082 0.9913
O ×4 at 0.2892 0.8787 0.0976
O ×4 at 0.2595 0.1186 0.8311
O ×4 at 0.0841 0.0733 0.5584
O ×4 at 0.5971 0.2794 0.5383
Volume 407.8 Å³ per formula unit, formation energy -32.35 eV per formula unit

### AgTeO3
Space group P2_1/c (No. 14), 40 atoms in the conventional cell
Cell: a = 5.914 Å, b = 11.619 Å, c = 8.968 Å, β = 119.43 °
Ag ×4 at 0.5751 0.6731 0.2230
Ag ×4 at 0.3959 0.6425 0.4709
Te ×4 at 0.9088 0.6231 0.0077
Te ×4 at 0.9289 0.0754 0.8119
O ×4 at 0.7738 0.9559 0.9800
O ×4 at 0.1451 0.1448 0.7264
O ×4 at 0.7747 0.4634 0.9463
O ×4 at 0.0170 0.0868 0.2616
O ×4 at 0.4135 0.3155 0.0607
O ×4 at 0.1128 0.7423 0.5875
Volume 67.1 Å³ per formula unit, formation energy -4.31 eV per formula unit

### Ho2Si4CN6
Space group P2_1/c (No. 14), 52 atoms in the conventional cell
Cell: a = 5.901 Å, b = 9.880 Å, c = 11.825 Å, β = 119.65 °
Ho ×4 at 0.3436 0.9128 0.5815
Ho ×4 at 0.6717 0.0677 0.9046
Si ×4 at 0.3233 0.7273 0.8415
Si ×4 at 0.8001 0.7064 0.8242
Si ×4 at 0.8358 0.7118 0.5796
Si ×4 at 0.9965 0.9789 0.7500
C ×4 at 0.9773 0.7910 0.7472
N ×4 at 0.2986 0.5528 0.8627
N ×4 at 0.4819 0.7630 0.7546
N ×4 at 0.4958 0.7887 0.9997
N ×4 at 0.7586 0.5360 0.7787
N ×4 at 0.9381 0.5431 0.6005
N ×4 at 0.9643 0.7839 0.4912
Volume 149.8 Å³ per formula unit, formation energy -17.84 eV per formula unit